Crystal structures (computed, machine-learned potential, ±0.05 eV/atom)

BiCl3
Space group Pnma (No. 62), 16 atoms in the conventional cell
Cell: a = 7.612 Å, b = 8.988 Å, c = 6.214 Å
Bi ×4 at 0.5500 0.7500 0.0214; neighbours 6 Cl at 2.47–3.20 Å
Cl ×8 at 0.3223 0.9373 0.1424; neighbours 2 Bi at 2.53–3.14 Å
Cl ×4 at 0.0524 0.2500 0.1434; neighbours 2 Bi at 2.47–3.20 Å
Volume 106.3 Å³ per formula unit, formation energy −1.006 eV/atom

Eu3Ga4Ge6
Space group C2/m (No. 12), 52 atoms in the conventional cell
Cell: a = 24.018 Å, b = 4.294 Å, c = 10.935 Å, β = 91.74 °
Eu ×4 at 0.8261 0.0000 0.4567; neighbours 8 Ge at 2.98–3.69 Å, 7 Ga at 3.22–3.87 Å, 4 Eu at 4.29–4.37 Å
Eu ×4 at 0.5230 0.0000 0.8332; neighbours 5 Ga at 3.05–3.51 Å, 8 Ge at 3.15–3.71 Å, 5 Eu at 3.84–4.29 Å
Eu ×4 at 0.8563 0.5000 0.8996; neighbours 8 Ge at 3.04–3.73 Å, 6 Ga at 3.24–3.57 Å, 4 Eu at 4.05–4.29 Å
Ga ×4 at 0.5764 0.0000 0.5833; neighbours 4 Ge at 2.51–2.62 Å, 3 Eu at 3.05–3.22 Å
Ga ×4 at 0.7592 0.0000 0.7432; neighbours 4 Ge at 2.53–2.58 Å, 5 Eu at 3.56–3.65 Å
Ga ×4 at 0.9344 0.0000 0.7258; neighbours 4 Ge at 2.54–2.62 Å, 5 Eu at 3.22–3.87 Å
Ga ×4 at 0.6377 0.5000 0.8783; neighbours 4 Ge at 2.54–2.71 Å, 5 Eu at 3.24–3.79 Å
Ge ×4 at 0.9765 0.0000 0.3971; neighbours 1 Ge at 2.49 Å, 3 Ga at 2.51–2.56 Å, 3 Eu at 3.31–3.69 Å
Ge ×4 at 0.7740 0.0000 0.9737; neighbours 2 Ge at 2.51 Å, 2 Ga at 2.53–2.63 Å, 3 Eu at 3.04–3.46 Å
Ge ×4 at 0.7093 0.0000 0.3558; neighbours 1 Ge at 2.50 Å, 2 Ga at 2.53 Å, 4 Eu at 2.98–3.16 Å
Ge ×4 at 0.6524 0.0000 0.7601; neighbours 4 Ga at 2.54–2.62 Å, 4 Eu at 3.23–3.73 Å
Ge ×4 at 0.8947 0.5000 0.6354; neighbours 1 Ge at 2.50 Å, 3 Ga at 2.51–2.54 Å, 4 Eu at 3.06–3.71 Å
Ge ×4 at 0.9477 0.0000 0.9648; neighbours 1 Ge at 2.61 Å, 2 Ga at 2.62–2.71 Å, 6 Eu at 3.14–3.18 Å
Volume 281.8 Å³ per formula unit, formation energy −0.500 eV/atom